## Lowest-energy products of mixtures of solids, 0 K (calculated)

BiBr3 + Rh: no products of lower energy found

WBr4 + Hf -> W + HfBr4
Formation energies (kJ/mol): WBr4 -250; Hf 0; W 0; HfBr4 -709.
ΔE = 1×(0) + 1×(-709) − 1×(-250) − 1×(0) = -459 ± 11 kJ/mol

* * *

BaSe + Sm2Se3 -> BaSm2Se4   -20 ± 20 kJ/mol
Sb2O5 + Yb2O3: no products of lower energy found
TaI5 + YI3: no products of lower energy found
RuF3 + ErF3: no products of lower energy found
TlCl + Co: no products of lower energy found
PbCl4 + Zr -> Pb + ZrCl4   -642 ± 11 kJ/mol
ReCl4 + 2 Be -> Re + 2 BeCl2   -660 ± 13 kJ/mol
PdO + Pm2O3: no products of lower energy found
WBr4 + TmBr3: no products of lower energy found
SrCl2 + W: no products of lower energy found

* * *

FeI2 + GaI3: no products of lower energy found
3 Hg2I2 + 2 Er -> 6 Hg + 2 ErI3   -818 ± 30 kJ/mol
KI + Cd: no products of lower energy found
HoI3 + SnI2: no products of lower energy found

* * *

GaI3 + 3 Li → Ga + 3 LiI   −141 ± 3 kcal/mol
Ac2S3 + Pd: no products of lower energy found
MgI2 + GeI4: no products of lower energy found
K2Se + Sm2Se3 → 2 KSmSe2   −31 ± 6 kcal/mol